Crystal structures (calculated, ±0.9 kcal/mol per atom)

Cu3NdFeTi3O12
Space group R-3 (No. 148), 60 atoms in the conventional cell
Cell: a = 10.477 Å, c = 6.398 Å
Nd ×3 at 0.6667 0.3333 0.3333
Ti ×9 at 0.6667 0.8333 0.8333
Fe ×3 at 0.6667 0.3333 0.8333
Cu ×9 at 0.6667 0.8333 0.3333
O ×18 at 0.1893 0.5042 0.9810
O ×18 at 0.7077 0.1155 0.4160
Volume 202.7 Å³ per formula unit, formation energy −1134 kcal/mol
Same arrangement of atoms: NaCu3Ti3NbO12, CaCu3MnRu3O12, CaCu3Mn3RuO12

Sr2YbUO6
Space group Fm-3m (No. 225), 40 atoms in the conventional cell
Cell: a = 8.555 Å
Sr ×8 at 0.7500 0.2500 0.7500
Yb ×4 at 0.0000 0.0000 0.5000
U ×4 at 0.0000 0.0000 0.0000
O ×24 at 0.7473 0.0000 0.5000
Volume 156.5 Å³ per formula unit, formation energy −794 kcal/mol
Same arrangement of atoms: Pb2AlVO6, Cs2NaAsF6, Ba2YReO6, Sr2PrSbO6